# Crystal structure (calculated, from a machine-learned potential, ±0.05 eV per atom)

### Na5CuHO4
Space group Pnma (No. 62), 88 atoms in the conventional cell
Cell: a = 9.850 Å, b = 9.902 Å, c = 11.766 Å
Na ×8 at 0.0097 0.9114 0.7865
Na ×8 at 0.9285 0.4349 0.5880
Na ×4 at 0.9181 0.7500 0.5565
Na ×4 at 0.8862 0.2500 0.0203
Na ×8 at 0.8707 0.9369 0.0110
Na ×8 at 0.7833 0.9218 0.3242
Cu ×4 at 0.9864 0.2500 0.7915
Cu ×4 at 0.7928 0.2500 0.3857
H ×8 at 0.7618 0.8728 0.7018
O ×4 at 0.9391 0.7500 0.3532
O ×8 at 0.9365 0.0994 0.8782
O ×8 at 0.9068 0.0995 0.3963
O ×4 at 0.8948 0.7500 0.8837
O ×8 at 0.7561 0.4226 0.1330
Volume 143.4 Å³ per formula unit, formation energy -15.13 eV per formula unit